DyNiAs polymorphs (calculated, machine-learned potential, ±1.9 kJ/mol)

a) P6_3/mmc, 53.5 Å³ per formula unit, energy above the lowest 0.0 kJ/mol; a = 4.045 Å, c = 15.093 Å
   Dy (0.000, 0.000, 0.750): 6 Ni at 2.94 Å, 6 As at 3.04 Å, 8 Dy at 3.77–4.04 Å
   Dy (0.000, 0.000, 0.500): 6 As at 2.96 Å, 6 Ni at 3.07 Å, 8 Dy at 3.77–4.04 Å
   Ni (0.667, 0.333, 0.632): 3 As at 2.34 Å, 6 Dy at 2.94–3.07 Å
   As (0.667, 0.333, 0.121): 3 Ni at 2.34 Å, 6 Dy at 2.96–3.04 Å
b) P-6m2, 53.8 Å³ per formula unit, energy above the lowest 2.8 kJ/mol; a = 4.026 Å, c = 3.835 Å
   Dy (0.000, 0.000, 0.000): 6 As at 3.01 Å, 6 Ni at 3.01 Å, 8 Dy at 3.83–4.03 Å
   Ni (0.667, 0.333, 0.500): 3 As at 2.32 Å, 6 Dy at 3.01 Å
   As (0.333, 0.667, 0.500): 3 Ni at 2.32 Å, 6 Dy at 3.01 Å